## Relaxed crystal structures (computed, machine-learned potential, ±0.7 kcal/mol per atom)

### BaSr2I6
Space group I4/mmm (No. 139), 18 atoms in the conventional cell
Cell: a = 5.660 Å, c = 24.088 Å
Ba ×2 at 0.0000 0.0000 0.0000; neighbours 8 I at 3.52 Å
Sr ×4 at 0.5000 0.5000 0.1681; neighbours 8 I at 3.44 Å
I ×8 at 0.0000 0.5000 0.0866; neighbours 2 Sr at 3.44 Å, 2 Ba at 3.52 Å
I ×4 at 0.0000 0.5000 0.2500; neighbours 4 Sr at 3.45 Å
Volume 385.8 Å³ per formula unit, formation energy -409 kcal/mol
Same arrangement of atoms: Ce2ZrO6, CePr2O6, CeU2O6

### Ba2SrI6
Space group P2_1/c (No. 14), 36 atoms in the conventional cell
Cell: a = 10.656 Å, b = 9.080 Å, c = 18.554 Å, β = 124.70 °
Ba ×4 at 0.0381 0.2713 0.4147; neighbours 9 I at 3.48–3.75 Å
Ba ×4 at 0.3715 0.1261 0.7633; neighbours 7 I at 3.37–3.65 Å
Sr ×4 at 0.7410 0.2994 0.0844; neighbours 8 I at 3.22–3.87 Å
I ×4 at 0.6356 0.6516 0.0860; neighbours 2 Sr at 3.40–3.44 Å, 2 Ba at 3.49–3.65 Å
I ×4 at 0.3518 0.7254 0.7720; neighbours 1 Sr at 3.34 Å, 3 Ba at 3.48–3.65 Å
I ×4 at 0.0813 0.3536 0.6106; neighbours 3 Ba at 3.45–3.57 Å, 1 Sr at 3.65 Å
I ×4 at 0.6529 0.0086 0.9650; neighbours 1 Sr at 3.22 Å, 2 Ba at 3.37–3.48 Å
I ×4 at 0.2229 0.9658 0.5600; neighbours 1 Sr at 3.28 Å, 3 Ba at 3.47–3.75 Å
I ×4 at 0.9513 0.9852 0.2530; neighbours 2 Sr at 3.38–3.87 Å, 3 Ba at 3.43–3.72 Å
Volume 369.0 Å³ per formula unit, formation energy -422 kcal/mol